## Relaxed crystal structures (computed, from a machine-learned potential, ±0.05 eV/atom)

### BaZn2H16O11
Space group Pc (No. 7), 120 atoms in the conventional cell
Cell: a = 5.570 Å, b = 15.904 Å, c = 15.786 Å, β = 94.05 °
Ba ×2 at 0.2747 0.6474 0.8073; neighbours 4 H at 2.62–2.99 Å, 5 O at 2.64–3.25 Å
Ba ×2 at 0.7263 0.1462 0.6926; neighbours 4 H at 2.61–2.99 Å, 5 O at 2.63–3.25 Å
Zn ×2 at 0.7786 0.5981 0.6686; neighbours 3 H at 1.60–1.76 Å, 1 O at 2.08 Å
Zn ×2 at 0.2224 0.0983 0.8311; neighbours 3 H at 1.60–1.76 Å, 1 O at 2.08 Å
Zn ×2 at 0.1008 0.4665 0.6026; neighbours 1 H at 1.72 Å, 3 O at 1.95–2.02 Å
Zn ×2 at 0.8981 0.9677 0.8978; neighbours 1 H at 1.72 Å, 3 O at 1.94–2.02 Å
H ×2 at 0.9176 0.3153 0.1933; neighbours 1 Zn at 1.61 Å, 1 Ba at 2.65 Å
H ×2 at 0.0835 0.8149 0.3062; neighbours 1 Zn at 1.62 Å, 1 Ba at 2.66 Å
H ×2 at 0.3683 0.5783 0.5419; neighbours 1 O at 0.96 Å
H ×2 at 0.6318 0.0796 0.9592; neighbours 1 O at 0.96 Å
H ×2 at 0.1023 0.6799 0.9791; neighbours 1 Ba at 2.99 Å
H ×2 at 0.8984 0.1795 0.5208; neighbours 1 Ba at 2.99 Å
H ×2 at 0.5197 0.4307 0.1959; neighbours 1 Zn at 1.60 Å, 1 Ba at 2.62 Å
H ×2 at 0.4796 0.9312 0.3039; neighbours 1 Zn at 1.60 Å, 1 Ba at 2.61 Å
H ×2 at 0.9934 0.5179 0.6881; neighbours 2 Zn at 1.72–1.76 Å
H ×2 at 0.0055 0.0188 0.8120; neighbours 2 Zn at 1.72–1.76 Å
H ×2 at 0.2471 0.2592 0.6364; neighbours 1 O at 1.00 Å
H ×2 at 0.7528 0.7606 0.8635; neighbours 1 O at 1.01 Å
H ×2 at 0.2898 0.3698 0.7068; neighbours 1 O at 0.96 Å
H ×2 at 0.7082 0.8715 0.7935; neighbours 1 O at 0.96 Å
H ×2 at 0.0670 0.4614 0.8428; neighbours 1 O at 0.96 Å
H ×2 at 0.9350 0.9601 0.6573; neighbours 1 O at 0.97 Å
H ×2 at 0.1981 0.4781 0.9349; neighbours 1 O at 1.03 Å
H ×2 at 0.8026 0.9768 0.5653; neighbours 1 O at 1.04 Å
H ×2 at 0.7038 0.6373 0.9699; neighbours 1 O at 1.03 Å
H ×2 at 0.2963 0.1362 0.5299; neighbours 1 O at 1.03 Å
H ×2 at 0.3608 0.8456 0.8605; neighbours 1 O at 0.96 Å
H ×2 at 0.6378 0.3445 0.6397; neighbours 1 O at 0.97 Å
H ×2 at 0.2608 0.9665 0.4771; neighbours 1 O at 0.98 Å
H ×2 at 0.7386 0.4671 0.0227; neighbours 1 O at 0.99 Å
H ×2 at 0.9223 0.3967 0.0241; neighbours 1 O at 0.98 Å
H ×2 at 0.0786 0.8956 0.4758; neighbours 1 O at 0.99 Å
H ×2 at 0.7867 0.2054 0.5199; neighbours 1 Ba at 2.93 Å
H ×2 at 0.2139 0.7058 0.9802; neighbours 1 Ba at 2.92 Å
H ×2 at 0.9172 0.5501 0.9619; neighbours 1 O at 0.97 Å
H ×2 at 0.0824 0.0492 0.5381; neighbours 1 O at 0.97 Å
H ×2 at 0.0820 0.8351 0.8397; neighbours 1 O at 0.98 Å
H ×2 at 0.9167 0.3340 0.6605; neighbours 1 O at 0.98 Å
O ×2 at 0.2593 0.8035 0.1378; neighbours 1 H at 1.00 Å, 1 O at 1.47 Å, 2 Ba at 2.80–3.25 Å
O ×2 at 0.7408 0.3027 0.3622; neighbours 1 H at 1.01 Å, 1 O at 1.46 Å, 2 Ba at 2.79–3.25 Å
O ×2 at 0.2238 0.4517 0.0249; neighbours 1 H at 0.96 Å, 1 Zn at 1.95 Å
O ×2 at 0.7761 0.9506 0.4754; neighbours 1 H at 0.96 Å, 1 Zn at 1.94 Å
O ×2 at 0.5930 0.7641 0.4893; neighbours 1 O at 1.22 Å
O ×2 at 0.4050 0.2651 0.0106; neighbours 1 O at 1.22 Å
O ×2 at 0.7542 0.5931 0.5366; neighbours 2 H at 0.98 Å, 1 Zn at 2.08 Å
O ×2 at 0.2473 0.0936 0.9631; neighbours 2 H at 0.98 Å, 1 Zn at 2.08 Å
O ×2 at 0.6540 0.4129 0.8417; neighbours 1 O at 1.21 Å
O ×2 at 0.3476 0.9116 0.6576; neighbours 1 O at 1.21 Å
O ×2 at 0.2278 0.3606 0.6492; neighbours 1 H at 0.96 Å, 1 Zn at 1.95 Å
O ×2 at 0.7707 0.8620 0.8511; neighbours 1 H at 0.96 Å, 1 Zn at 1.95 Å
O ×2 at 0.5092 0.3565 0.8379; neighbours 1 O at 1.21 Å
O ×2 at 0.4908 0.8546 0.6617; neighbours 1 O at 1.21 Å
O ×2 at 0.6016 0.6815 0.9356; neighbours 1 H at 1.03 Å, 1 O at 1.46 Å, 1 Ba at 2.68 Å
O ×2 at 0.3987 0.1803 0.5642; neighbours 1 H at 1.03 Å, 1 O at 1.47 Å, 1 Ba at 2.68 Å
O ×2 at 0.2406 0.8129 0.8281; neighbours 2 H at 0.96–0.98 Å, 1 Ba at 2.66 Å
O ×2 at 0.7580 0.3118 0.6720; neighbours 2 H at 0.97–0.98 Å, 1 Ba at 2.66 Å
O ×2 at 0.1496 0.4958 0.3763; neighbours 2 H at 0.96–1.03 Å, 1 Ba at 2.64 Å
O ×2 at 0.8517 0.9966 0.1241; neighbours 2 H at 0.97–1.04 Å, 1 Ba at 2.63 Å
O ×2 at 0.1580 0.9339 0.9872; neighbours 1 H at 0.97 Å, 1 Zn at 2.02 Å
O ×2 at 0.8418 0.4331 0.5128; neighbours 1 H at 0.97 Å, 1 Zn at 2.02 Å
Volume 348.7 Å³ per formula unit, formation energy −0.803 eV/atom

---

### BaZn2H16O11
Space group P2_1/c (No. 14), 120 atoms in the conventional cell
Cell: a = 10.993 Å, b = 16.047 Å, c = 6.101 Å, β = 99.77 °
Ba ×4 at 0.3437 0.0241 0.2125; neighbours 9 O at 2.70–3.05 Å
Zn ×4 at 0.7345 0.2068 0.0396; neighbours 4 O at 1.93–1.98 Å
Zn ×4 at 0.2472 0.2906 0.0064; neighbours 4 O at 1.93–1.97 Å
H ×4 at 0.0960 0.7607 0.1650; neighbours 1 O at 0.97 Å
H ×4 at 0.5395 0.2498 0.1132; neighbours 1 O at 0.97 Å
H ×4 at 0.8140 0.0777 0.1785; neighbours 1 O at 0.97 Å
H ×4 at 0.4097 0.2293 0.3009; neighbours 1 O at 0.97 Å
H ×4 at 0.0517 0.2555 0.1034; neighbours 1 O at 0.97 Å
H ×4 at 0.2135 0.4239 0.1696; neighbours 1 O at 0.97 Å
H ×4 at 0.3966 0.4098 0.2522; neighbours 1 O at 1.00 Å
H ×4 at 0.4997 0.3575 0.4058; neighbours 1 O at 0.98 Å
H ×4 at 0.5766 0.1419 0.4421; neighbours 1 O at 0.98 Å
H ×4 at 0.6392 0.0791 0.3041; neighbours 1 O at 1.00 Å
H ×4 at 0.0933 0.9356 0.4340; neighbours 1 O at 0.98 Å
H ×4 at 0.1459 0.8821 0.2621; neighbours 1 O at 0.99 Å
H ×4 at 0.1089 0.3506 0.4458; neighbours 1 O at 0.98 Å
H ×4 at 0.0456 0.4333 0.3797; neighbours 1 O at 0.97 Å
H ×4 at 0.0155 0.1436 0.3715; neighbours 1 O at 0.98 Å
H ×4 at 0.0442 0.0556 0.2879; neighbours 1 O at 0.96 Å
O ×4 at 0.1805 0.7781 0.2180; neighbours 1 H at 0.97 Å, 2 Zn at 1.97 Å
O ×4 at 0.5637 0.2526 0.4683; neighbours 1 H at 0.97 Å, 1 Zn at 1.96 Å
O ×4 at 0.7300 0.0894 0.1088; neighbours 1 H at 0.97 Å, 1 Zn at 1.93 Å, 1 Ba at 2.70 Å
O ×4 at 0.3253 0.2134 0.2386; neighbours 1 H at 0.97 Å, 2 Zn at 1.97 Å, 1 Ba at 3.05 Å
O ×4 at 0.0726 0.2430 0.4557; neighbours 1 H at 0.97 Å, 1 Zn at 1.97 Å
O ×4 at 0.2696 0.4076 0.0717; neighbours 1 H at 0.97 Å, 1 Zn at 1.93 Å, 1 Ba at 2.70 Å
O ×4 at 0.4695 0.4142 0.3736; neighbours 2 H at 0.98–1.00 Å, 2 Ba at 2.82–2.85 Å
O ×4 at 0.5820 0.0819 0.4141; neighbours 2 H at 0.98 Å, 2 Ba at 2.85 Å
O ×4 at 0.1205 0.9395 0.2901; neighbours 2 H at 0.98 Å, 1 Ba at 2.91 Å
O ×4 at 0.1263 0.4105 0.4395; neighbours 2 H at 0.97 Å, 1 Ba at 2.87 Å
O ×4 at 0.0211 0.9114 0.6685; neighbours 2 H at 0.96–0.98 Å
Volume 265.1 Å³ per formula unit, formation energy −1.373 eV/atom

---

### Ba2ZnH6O6
Space group P2_1 (No. 4), 30 atoms in the conventional cell
Cell: a = 6.836 Å, b = 5.169 Å, c = 11.867 Å, β = 104.14 °
Ba ×2 at 0.1564 0.5436 0.4263; neighbours 8 O at 2.58–3.63 Å, 3 H at 2.89–3.06 Å
Ba ×2 at 0.2674 0.9590 0.0099; neighbours 8 O at 2.56–2.85 Å
Zn ×2 at 0.0321 0.5054 0.7832; neighbours 4 O at 1.96–1.99 Å
H ×2 at 0.5994 0.6339 0.4267; neighbours 2 Ba at 2.98–3.06 Å
H ×2 at 0.5706 0.8374 0.7579
H ×2 at 0.4219 0.2011 0.2629
H ×2 at 0.4682 0.2108 0.6205; neighbours 1 Ba at 2.89 Å
H ×2 at 0.8028 0.3921 0.2518; neighbours 1 O at 0.96 Å
H ×2 at 0.8328 0.1535 0.8107; neighbours 1 O at 0.97 Å
O ×2 at 0.1289 0.4453 0.9528; neighbours 1 O at 1.50 Å, 1 Zn at 1.98 Å, 3 Ba at 2.71–2.85 Å
O ×2 at 0.8999 0.9261 0.3646; neighbours 1 O at 1.52 Å, 1 Zn at 1.96 Å, 3 Ba at 2.63–3.63 Å
O ×2 at 0.6457 0.9602 0.0217; neighbours 1 O at 1.50 Å, 3 Ba at 2.56–2.70 Å
O ×2 at 0.9072 0.5352 0.5581; neighbours 1 O at 1.52 Å, 3 Ba at 2.58–2.68 Å
O ×2 at 0.7769 0.3125 0.7736; neighbours 1 H at 0.97 Å, 1 Zn at 1.99 Å, 2 Ba at 2.77–2.88 Å
O ×2 at 0.9195 0.3842 0.2199; neighbours 1 H at 0.96 Å, 1 Zn at 1.99 Å, 2 Ba at 2.71–2.74 Å
Volume 203.3 Å³ per formula unit, formation energy −1.241 eV/atom

---

### Ba2PtH6
Space group Cmce (No. 64), 36 atoms in the conventional cell
Cell: a = 14.317 Å, b = 5.940 Å, c = 5.939 Å
Ba ×8 at 0.6417 0.5000 0.5000; neighbours 13 H at 2.61–3.48 Å
H ×8 at 0.7500 0.2493 0.7500; neighbours 4 Ba at 2.61 Å
H ×8 at 0.8846 0.5000 0.5000; neighbours 1 Pt at 1.65 Å, 5 Ba at 2.99–3.48 Å
H ×8 at 0.0000 0.3026 0.6975; neighbours 1 Pt at 1.66 Å, 4 Ba at 2.95 Å
Pt ×4 at 0.0000 0.5000 0.5000; neighbours 4 H at 1.65 Å
Volume 126.3 Å³ per formula unit, formation energy −0.602 eV/atom

---

### BaReH7
Space group P2_1/m (No. 11), 18 atoms in the conventional cell
Cell: a = 3.627 Å, b = 9.854 Å, c = 4.866 Å, β = 101.31 °
Ba ×2 at 0.0000 0.5000 0.0000; neighbours 18 H at 2.65–3.16 Å
Re ×2 at 0.5781 0.7500 0.4629; neighbours 8 H at 1.66–1.93 Å
H ×2 at 0.5028 0.7500 0.1070; neighbours 1 Re at 1.70 Å, 4 Ba at 3.05–3.16 Å
H ×4 at 0.6165 0.9168 0.3817; neighbours 1 Re at 1.70 Å, 3 Ba at 2.66–3.16 Å
H ×4 at 0.4539 0.8505 0.7081; neighbours 1 Re at 1.68 Å, 2 Ba at 2.65–2.80 Å
H ×2 at 0.0367 0.7500 0.3545; neighbours 2 Re at 1.84–1.93 Å, 2 Ba at 3.00 Å
H ×2 at 0.9243 0.7500 0.7420; neighbours 1 Re at 1.66 Å, 2 Ba at 2.75 Å
Volume 85.3 Å³ per formula unit, formation energy −0.137 eV/atom

---

### BaReH9
Space group P2_1/m (No. 11), 22 atoms in the conventional cell
Cell: a = 3.692 Å, b = 9.913 Å, c = 5.176 Å, β = 91.66 °
Ba ×2 at 0.0000 0.0000 0.5000; neighbours 20 H at 2.53–3.42 Å
Re ×2 at 0.5642 0.2500 0.9662; neighbours 9 H at 1.66–2.41 Å
H ×2 at 0.6081 0.2500 0.6471; neighbours 1 Re at 1.66 Å, 4 Ba at 2.98–3.42 Å
H ×4 at 0.4920 0.4057 0.8393; neighbours 1 Re at 1.70 Å, 2 Ba at 2.66–2.77 Å
H ×2 at 0.1383 0.2500 0.4966; neighbours 2 Ba at 2.53 Å
H ×4 at 0.9551 0.3386 0.9629; neighbours 2 Re at 1.69–2.41 Å, 2 Ba at 2.89–3.21 Å
H ×2 at 0.0169 0.2500 0.3756; neighbours 2 Ba at 2.56 Å
H ×4 at 0.5225 0.3595 0.2254; neighbours 1 Re at 1.74 Å, 2 Ba at 2.63–2.80 Å
Volume 94.7 Å³ per formula unit, formation energy −0.043 eV/atom

## Relaxed crystal structure (±3 kJ/mol per atom)

### BaInHfSbO6
Space group F-43m (No. 216), 40 atoms in the conventional cell
Cell: a = 8.159 Å
Ba ×4; neighbours 12 O at 2.88 Å
Hf ×4; neighbours 6 O at 2.09 Å
In ×4; neighbours 12 O at 2.88 Å
Sb ×4; neighbours 6 O at 1.99 Å
O ×24; neighbours 1 Sb at 1.99 Å, 1 Hf at 2.09 Å, 2 Ba at 2.88 Å, 2 In at 2.88 Å
Volume 135.8 Å³ per formula unit, formation energy -2433 kJ/mol
Same arrangement of atoms: KCaGdFeO6, CaPrNbVO6, KCaEuFeO6, KCaZrSbO6